## Relaxed crystal structures (computed, ±5 kJ/mol per atom)

Ho2Fe4Si9
Space group P-3m1 (No. 164), 15 atoms in the conventional cell
Cell: a = 3.949 Å, c = 15.821 Å
Ho ×2 at 0.3333 0.6667 0.2414
Fe ×2 at 0.3333 0.6667 0.5895
Fe ×2 at 0.6667 0.3333 0.1027
Si ×2 at 0.3333 0.6667 0.4325
Si ×2 at 0.6667 0.3333 0.9566
Si ×2 at 0.0000 0.0000 0.6505
Si ×2 at 0.0000 0.0000 0.1277
Si ×1 at 0.0000 0.0000 0.5000
Volume 213.6 Å³ per formula unit, formation energy -344 kJ/mol

HoFe2Si2
Space group I4/mmm (No. 139), 10 atoms in the conventional cell
Cell: a = 3.915 Å, c = 9.688 Å
Ho ×2 at 0.0000 0.0000 0.0000
Fe ×4 at 0.5000 0.0000 0.2500
Si ×4 at 0.5000 0.5000 0.1283
Volume 74.2 Å³ per formula unit, formation energy -301 kJ/mol
Same arrangement of atoms: GdPd2Si2, YbRu2Ge2, PuCo2Si2, LaNi2As2

Ho3Fe2Si3
Space group Cmcm (No. 63), 32 atoms in the conventional cell
Cell: a = 4.070 Å, b = 10.385 Å, c = 13.529 Å
Ho ×4 at 0.0000 0.3656 0.2500
Ho ×8 at 0.0000 0.0805 0.1126
Fe ×8 at 0.0000 0.2149 0.5805
Si ×4 at 0.5000 0.1747 0.2500
Si ×8 at 0.0000 0.3794 0.0398
Volume 143.0 Å³ per formula unit, formation energy -532 kJ/mol

* * *

## Relaxed crystal structure

Ho4Fe5Si3
Space group P4mm (No. 99), 12 atoms in the conventional cell
Cell: a = 3.972 Å, c = 13.299 Å
Ho ×1 at 0.5000 0.5000 0.1569; neighbours 5 Fe at 2.89–3.22 Å, 5 Si at 2.95–3.33 Å, 8 Ho at 3.65–3.97 Å
Ho ×1 at 0.5000 0.5000 0.6661; neighbours 5 Si at 2.92–3.20 Å, 5 Fe at 2.96–3.55 Å, 8 Ho at 3.66–3.97 Å
Ho ×1 at 0.0000 0.0000 0.3327; neighbours 8 Fe at 2.94–3.00 Å, 2 Si at 3.24–3.65 Å, 8 Ho at 3.65–3.97 Å
Ho ×1 at 0.0000 0.0000 0.8421; neighbours 4 Fe at 2.88 Å, 6 Si at 2.94–3.29 Å, 8 Ho at 3.66–3.97 Å
Fe ×2 at 0.5000 0.0000 0.9987; neighbours 4 Si at 2.32 Å, 4 Fe at 2.81 Å, 4 Ho at 2.88–2.89 Å
Fe ×2 at 0.5000 0.0000 0.5015; neighbours 6 Fe at 2.41–2.81 Å, 2 Si at 2.43 Å, 4 Ho at 2.96–3.00 Å
Fe ×1 at 0.5000 0.5000 0.3991; neighbours 4 Fe at 2.41 Å, 6 Ho at 2.94–3.55 Å
Si ×1 at 0.5000 0.5000 0.9066; neighbours 4 Fe at 2.33 Å, 6 Ho at 2.94–3.33 Å
Si ×1 at 0.0000 0.0000 0.0892; neighbours 4 Fe at 2.32 Å, 6 Ho at 2.95–3.29 Å
Si ×1 at 0.0000 0.0000 0.6069; neighbours 4 Fe at 2.43 Å, 6 Ho at 2.92–3.65 Å
Volume 209.8 Å³ per formula unit, formation energy -491 kJ/mol